## Relaxed crystal structures (calculated, ±5 kJ/mol per atom)

### Mn3Sb
Space group Pm-3m (No. 221), 4 atoms in the conventional cell
Cell: a = 3.990 Å
Mn ×3 at 0.5000 0.0000 0.0000
Sb ×1 at 0.5000 0.5000 0.5000
Volume 63.5 Å³ per formula unit, formation energy -15 kJ/mol

---

### MgAu2HF11
Space group P2_1/c (No. 14), 60 atoms in the conventional cell
Cell: a = 5.293 Å, b = 15.543 Å, c = 10.205 Å, β = 90.59 °
Mg ×4 at 0.5324 0.7668 0.6106
H ×4 at 0.4864 0.5924 0.5743
Au ×4 at 0.0315 0.7814 0.3606
Au ×4 at 0.7729 0.9744 0.7415
F ×4 at 0.4916 0.6493 0.5369
F ×4 at 0.2154 0.7949 0.5209
F ×4 at 0.7248 0.7999 0.4539
F ×4 at 0.8452 0.7685 0.1996
F ×4 at 0.3406 0.7642 0.2686
F ×4 at 0.5484 0.8865 0.6773
F ×4 at 0.0139 0.9435 0.6174
F ×4 at 0.9184 0.8943 0.8610
F ×4 at 0.9853 0.0614 0.8051
F ×4 at 0.5241 0.0057 0.8688
F ×4 at 0.6310 0.0553 0.6242
Volume 209.9 Å³ per formula unit, formation energy -2300 kJ/mol

---

## Relaxed crystal structures (±0.05 eV per atom)

MgV4S8
Space group C2 (No. 5), 26 atoms in the conventional cell
Cell: a = 11.286 Å, b = 6.535 Å, c = 7.236 Å, β = 121.56 °
Mg ×2 at 0.5000 0.9549 0.5000
V ×4 at 0.7582 0.7585 0.9988
V ×2 at 0.0000 0.5337 0.0000
V ×2 at 0.5000 0.4642 0.0000
S ×4 at 0.9990 0.7507 0.7452
S ×4 at 0.2421 0.0092 0.2335
S ×4 at 0.4894 0.7500 0.2091
S ×4 at 0.7546 0.5088 0.7684
Volume 227.4 Å³ per formula unit, formation energy -14.08 eV per formula unit

NaIrN2
Space group Pbca (No. 61), 64 atoms in the conventional cell
Cell: a = 5.564 Å, b = 11.285 Å, c = 14.252 Å
Na ×8 at 0.7718 0.0011 0.4508
Na ×8 at 0.7652 0.2731 0.3210
Ir ×8 at 0.3320 0.0121 0.3032
Ir ×8 at 0.2671 0.2680 0.4326
N ×8 at 0.5136 0.3235 0.5097
N ×8 at 0.0721 0.4006 0.3985
N ×8 at 0.3669 0.1750 0.3296
N ×8 at 0.0070 0.4685 0.1935
Volume 55.9 Å³ per formula unit, formation energy 2.29 eV per formula unit